## Zr3Al polymorphs (computed, ±7 meV/atom)

1) P6_3/mmc, 83.4 Å³ per formula unit, relative energy 16 meV/atom; a = 6.179 Å, c = 5.041 Å
   Zr (0.343, 0.171, 0.750): 12 Zr at 3.00–4.33 Å, 4 Al at 3.06–3.09 Å
   Al (0.667, 0.333, 0.250): 12 Zr at 3.06–3.09 Å

2) Pm-3m, 82.7 Å³ per formula unit, relative energy 0 meV/atom; a = 4.357 Å
   Zr (0.500, 0.000, 0.000): 14 Zr at 3.08–4.36 Å, 4 Al at 3.08 Å
   Al (0.500, 0.500, 0.500): 12 Zr at 3.08 Å


## ZrNi2Al polymorphs (±0.6 kcal/mol)

1) Fm-3m, 56.6 Å³ per formula unit, energy above the lowest 0.0 kcal/mol; a = 6.095 Å
   Zr (0.500, 0.000, 0.000): 8 Ni at 2.64 Å, 6 Al at 3.05 Å, 12 Zr at 4.31 Å
   Al (0.000, 0.000, 0.000): 8 Ni at 2.64 Å, 6 Zr at 3.05 Å
   Ni (0.250, 0.250, 0.750): 4 Al at 2.64 Å, 4 Zr at 2.64 Å, 6 Ni at 3.05 Å

2) P4/mmm, 55.8 Å³ per formula unit, energy above the lowest 12.3 kcal/mol; a = 2.912 Å, c = 6.581 Å
   Zr (0.500, 0.500, 0.500): 8 Ni at 2.80 Å, 8 Zr at 2.91–4.12 Å, 2 Al at 3.29 Å
   Al (0.500, 0.500, 0.000): 8 Ni at 2.49 Å, 4 Al at 2.91 Å, 2 Zr at 3.29 Å
   Ni (0.000, 0.000, 0.212): 4 Al at 2.49 Å, 5 Ni at 2.80–2.91 Å, 4 Zr at 2.80 Å


## Mg14ZrAl polymorphs (±10 kJ/mol)

1) Amm2, 350.7 Å³ per formula unit, energy above the lowest 0.0 kJ/mol; a = 10.178 Å, b = 6.216 Å, c = 11.088 Å
   Mg: 8 to 12 Mg at 3.06–3.22 Å, 0 to 2 Al at 3.06–3.24 Å, 0 to 2 Zr at 3.09–3.20 Å
   Zr: 10 Mg at 3.09–3.20 Å, 2 Al at 3.11 Å
   Al: 10 Mg at 3.06–3.24 Å, 2 Zr at 3.11 Å
2) P-6m2, 352.9 Å³ per formula unit, energy above the lowest 29.3 kJ/mol; a = 6.345 Å, c = 10.120 Å
   Mg: 10 to 12 Mg at 3.08–3.27 Å, 0 to 2 Al at 3.07–3.17 Å, 0 to 2 Zr at 3.11–3.17 Å
   Zr: 12 Mg at 3.11–3.17 Å
   Al: 12 Mg at 3.07–3.17 Å


## Zr5Al3 polymorphs (±5 kJ/mol)

a) P6_3/mcm, 165.2 Å³ per formula unit, energy above the lowest 14.7 kJ/mol; a = 8.238 Å, c = 5.621 Å
   Zr (0.667, 0.333, 0.500): 8 Zr at 2.81–3.50 Å, 6 Al at 2.90 Å
   Zr (0.000, 0.761, 0.750): 5 Al at 2.83–3.09 Å, 10 Zr at 3.41–3.50 Å
   Al (0.000, 0.394, 0.750): 9 Zr at 2.83–3.09 Å

b) I4/mcm, 163.0 Å³ per formula unit, energy above the lowest 0.0 kJ/mol; a = 11.017 Å, c = 5.372 Å
   Zr (0.000, 0.500, 0.750): 10 Zr at 2.69–3.49 Å, 4 Al at 2.87 Å
   Zr (0.079, 0.781, 0.000): 6 Al at 2.90–3.12 Å, 9 Zr at 3.14–3.63 Å
   Al (0.000, 0.000, 0.750): 2 Al at 2.69 Å, 8 Zr at 2.90 Å
   Al (0.163, 0.337, 0.000): 10 Zr at 2.87–3.12 Å


## ZrB polymorphs (±0.3 kcal/mol)

1) P6_3/mmc, 29.0 Å³ per formula unit, relative energy 0.0 kcal/mol; a = 3.570 Å, c = 5.260 Å
   Zr (0.333, 0.667, 0.250): 6 B at 2.44 Å, 12 Zr at 3.34–3.57 Å
   B (0.000, 0.000, 0.500): 6 Zr at 2.44 Å
2) Fm-3m, 29.1 Å³ per formula unit, relative energy 1.8 kcal/mol; a = 4.880 Å
   Zr (0.500, 0.000, 0.000): 6 B at 2.44 Å, 12 Zr at 3.45 Å
   B (0.000, 0.500, 0.500): 6 Zr at 2.44 Å


## Crystal structure (±0.05 eV per atom)

Zr2Co21B6
Space group Fm-3m (No. 225), 116 atoms in the conventional cell
Cell: a = 10.557 Å
Zr ×8 at 0.7500 0.2500 0.2500
Co ×4 at 0.0000 0.0000 0.0000
Co ×32 at 0.8858 0.8858 0.6142
Co ×48 at 0.6694 0.1694 0.5000
B ×24 at 0.0000 0.0000 0.7265
Volume 294.2 Å³ per formula unit, formation energy -7.47 eV per formula unit